## Polymorphs of SrPrScO4 (calculated, ±5 kJ/mol)

a) I4mm, 99.1 Å³ per formula unit, relative energy 20.4 kJ/mol
   Sr: 9 O at 2.32–2.86 Å
   Pr: 9 O at 2.25–2.85 Å
   Sc: 6 O at 2.00–2.17 Å
   O: 2 Sc at 2.00 Å, 2 Pr at 2.59 Å, 2 Sr at 2.75 Å
   O: 1 Sc at 2.14 Å, 1 Sr at 2.32 Å, 4 Pr at 2.85 Å
   O: 1 Sc at 2.17 Å, 1 Pr at 2.25 Å, 4 Sr at 2.86 Å

b) P2_1, 101.8 Å³ per formula unit, relative energy 0.0 kJ/mol
   Sr: 9 O at 2.39–3.28 Å
   Pr: 7 O at 2.32–3.36 Å
   Sc: 6 O at 2.06–2.21 Å
   O: 2 Sc at 2.07–2.09 Å, 2 Sr at 2.48–3.04 Å, 2 Pr at 2.55–2.61 Å
   O: 2 Sc at 2.06 Å, 2 Pr at 2.40–3.36 Å, 2 Sr at 2.65–2.79 Å
   O: 1 Sc at 2.10 Å, 1 Pr at 2.35 Å, 3 Sr at 2.39–3.28 Å
   O: 1 Sc at 2.21 Å, 2 Pr at 2.32–2.37 Å, 2 Sr at 2.79–3.06 Å

* * *

## Polymorphs of SrPt2As2 (±0.8 kcal/mol)

1) C2/m, 97.4 Å³ per formula unit, relative energy 1.1 kcal/mol; a = 6.210 Å, b = 6.424 Å, c = 9.766 Å, β = 90.9 °
   Sr (0.249, 0.000, 0.253): 9 Pt at 3.21–3.57 Å, 9 As at 3.22–3.71 Å, 4 Sr at 4.47 Å
   As (0.774, 0.500, 0.873): 5 Pt at 2.49–2.60 Å, 5 Sr at 3.22–3.71 Å
   As (0.000, 0.751, 0.500): 4 Pt at 2.51 Å, 4 Sr at 3.28–3.30 Å
   Pt (0.000, 0.782, 0.000): 4 As at 2.54–2.60 Å, 3 Pt at 2.80–3.13 Å, 4 Sr at 3.21–3.45 Å
   Pt (0.753, 0.500, 0.618): 5 As at 2.49–2.52 Å, 5 Sr at 3.32–3.57 Å
2) P2_1/c, 97.0 Å³ per formula unit, relative energy 0.0 kcal/mol; a = 9.842 Å, b = 4.470 Å, c = 8.825 Å, β = 90.9 °
   Sr (0.246, 0.239, 0.128): 9 As at 3.15–3.77 Å, 9 Pt at 3.16–3.60 Å, 4 Sr at 4.41–4.47 Å
   As (0.999, 0.744, 0.125): 4 Pt at 2.50–2.53 Å, 4 Sr at 3.25–3.32 Å
   As (0.372, 0.802, 0.888): 5 Pt at 2.49–2.68 Å, 5 Sr at 3.15–3.77 Å
   Pt (0.501, 0.327, 0.858): 4 As at 2.49–2.68 Å, 3 Pt at 2.94 Å, 4 Sr at 3.16–3.55 Å
   Pt (0.880, 0.254, 0.624): 5 As at 2.50–2.53 Å, 5 Sr at 3.33–3.60 Å

* * *

## Polymorphs of SrRu2O6 (±1.4 kcal/mol)

a) P-31m, 121.8 Å³ per formula unit, relative energy 0.0 kcal/mol
   Sr: 6 O at 2.51 Å
   Ru: 6 O at 1.94 Å
   O: 2 Ru at 1.94 Å, 1 Sr at 2.51 Å
b) Imm2, 110.3 Å³ per formula unit, relative energy 29.4 kcal/mol
   Sr: 12 O at 2.48–2.92 Å
   Ru: 6 O at 1.91 Å
   O: 2 Ru at 1.91 Å, 2 Sr at 2.57–2.81 Å
   O: 2 Ru at 1.92 Å, 2 Sr at 2.70 Å
   O: 2 Ru at 1.91 Å, 2 Sr at 2.48–2.92 Å